# Crystal structures (computed, from a machine-learned potential, ±0.05 eV per atom)

C4H12Br6NSe3
Space group P2_1/c (No. 14), 208 atoms in the conventional cell
Cell: a = 12.551 Å, b = 16.332 Å, c = 16.515 Å, β = 101.34 °
H ×4; neighbours 1 C at 1.09 Å
H ×4; neighbours 1 C at 1.09 Å
H ×4; neighbours 1 C at 1.09 Å
H ×4; neighbours 1 C at 1.09 Å
H ×4; neighbours 1 C at 1.09 Å
H ×4; neighbours 1 C at 1.09 Å
H ×4; neighbours 1 C at 1.09 Å
H ×4; neighbours 1 C at 1.09 Å
H ×4; neighbours 1 C at 1.09 Å
H ×4; neighbours 1 C at 1.09 Å
H ×4; neighbours 1 C at 1.09 Å
H ×4; neighbours 1 C at 1.09 Å
H ×4; neighbours 1 C at 1.09 Å
H ×4; neighbours 1 C at 1.09 Å
H ×4; neighbours 1 C at 1.09 Å
H ×4; neighbours 1 C at 1.09 Å
H ×4; neighbours 1 C at 1.09 Å
H ×4; neighbours 1 C at 1.09 Å
H ×4; neighbours 1 C at 1.09 Å
H ×4; neighbours 1 C at 1.09 Å
H ×4; neighbours 1 C at 1.09 Å
H ×4; neighbours 1 C at 1.09 Å
H ×4; neighbours 1 C at 1.09 Å
H ×4; neighbours 1 C at 1.09 Å
C ×4; neighbours 3 H at 1.09 Å, 1 N at 1.49 Å
C ×4; neighbours 3 H at 1.09 Å, 1 N at 1.49 Å
C ×4; neighbours 3 H at 1.09 Å, 1 N at 1.49 Å
C ×4; neighbours 3 H at 1.09 Å, 1 N at 1.49 Å
C ×4; neighbours 3 H at 1.09 Å, 1 N at 1.49 Å
C ×4; neighbours 3 H at 1.09 Å, 1 N at 1.49 Å
C ×4; neighbours 3 H at 1.09 Å, 1 N at 1.49 Å
C ×4; neighbours 3 H at 1.09 Å, 1 N at 1.49 Å
Se ×4; neighbours 1 Se at 2.29 Å, 1 Br at 2.36 Å
Se ×4; neighbours 1 Se at 2.29 Å, 1 Br at 2.37 Å
Se ×4; neighbours 2 Br at 2.36–2.38 Å
Se ×4; neighbours 3 Br at 2.38–2.77 Å
Se ×4; neighbours 2 Br at 2.34–2.40 Å
Se ×4; neighbours 2 Br at 2.39 Å
Br ×4; neighbours 1 Se at 2.36 Å
Br ×4; neighbours 1 Se at 2.37 Å
Br ×4; neighbours 1 Se at 2.36 Å
Br ×4; neighbours 1 Se at 2.38 Å
Br ×4
Br ×4; neighbours 1 Se at 2.77 Å
Br ×4; neighbours 1 Se at 2.38 Å
Br ×4; neighbours 1 Se at 2.44 Å
Br ×4; neighbours 1 Se at 2.34 Å
Br ×4; neighbours 1 Se at 2.40 Å
Br ×4; neighbours 1 Se at 2.40 Å
Br ×4; neighbours 1 Se at 2.39 Å
N ×4; neighbours 4 C at 1.49 Å
N ×4; neighbours 4 C at 1.49 Å
Volume 414.9 Å³ per formula unit, formation energy -5.19 eV per formula unit

---

SnH16C4N2Br6
Space group Pnnm (No. 58), 58 atoms in the conventional cell
Cell: a = 7.489 Å, b = 14.584 Å, c = 7.430 Å
Sn ×2; neighbours 6 Br at 2.60 Å
H ×8; neighbours 1 C at 1.09 Å
H ×8; neighbours 1 N at 1.03 Å
H ×4; neighbours 1 C at 1.08 Å
H ×8; neighbours 1 C at 1.09 Å
H ×4; neighbours 1 C at 1.08 Å
C ×4; neighbours 3 H at 1.08 Å, 1 N at 1.48 Å
C ×4; neighbours 3 H at 1.08 Å, 1 N at 1.48 Å
Br ×4; neighbours 1 Sn at 2.60 Å
Br ×8; neighbours 1 Sn at 2.60 Å
N ×4; neighbours 2 H at 1.03 Å, 2 C at 1.48 Å
Volume 405.7 Å³ per formula unit, formation energy -11.91 eV per formula unit

---

SnH6CNBr3
Space group P1 (No. 1), 48 atoms in the conventional cell
Cell: a = 7.863 Å, b = 8.610 Å, c = 11.792 Å, α = 90.06 °, β = 90.02 °, γ = 90.00 °
Sn ×1; neighbours 6 Br at 2.75–3.22 Å
Sn ×1; neighbours 6 Br at 2.72–3.26 Å
Sn ×1; neighbours 6 Br at 2.72–3.25 Å
Sn ×1; neighbours 6 Br at 2.75–3.22 Å
H ×1; neighbours 1 N at 1.03 Å
H ×1; neighbours 1 N at 1.03 Å
H ×1; neighbours 1 N at 1.03 Å
H ×1; neighbours 1 N at 1.02 Å
H ×1; neighbours 1 N at 1.02 Å
H ×1; neighbours 1 N at 1.03 Å
H ×1; neighbours 1 N at 1.03 Å
H ×1; neighbours 1 N at 1.03 Å
H ×1; neighbours 1 N at 1.03 Å
H ×1; neighbours 1 N at 1.03 Å
H ×1; neighbours 1 N at 1.03 Å
H ×1; neighbours 1 N at 1.03 Å
H ×1; neighbours 1 C at 1.09 Å
H ×1; neighbours 1 C at 1.09 Å
H ×1; neighbours 1 C at 1.09 Å
H ×1; neighbours 1 C at 1.09 Å
H ×1; neighbours 1 C at 1.09 Å
H ×1; neighbours 1 C at 1.09 Å
H ×1; neighbours 1 C at 1.09 Å
H ×1; neighbours 1 C at 1.09 Å
H ×1; neighbours 1 C at 1.09 Å
H ×1; neighbours 1 C at 1.09 Å
H ×1; neighbours 1 C at 1.09 Å
H ×1; neighbours 1 C at 1.09 Å
C ×1; neighbours 3 H at 1.09 Å, 1 N at 1.49 Å
C ×1; neighbours 3 H at 1.09 Å, 1 N at 1.49 Å
C ×1; neighbours 3 H at 1.09 Å, 1 N at 1.49 Å
C ×1; neighbours 3 H at 1.09 Å, 1 N at 1.49 Å
Br ×1; neighbours 2 Sn at 2.72–3.17 Å
Br ×1; neighbours 2 Sn at 2.75–3.25 Å
Br ×1; neighbours 2 Sn at 2.72–3.17 Å
Br ×1; neighbours 2 Sn at 2.75–3.26 Å
Br ×1; neighbours 2 Sn at 2.80–3.16 Å
Br ×1; neighbours 2 Sn at 2.78–3.16 Å
Br ×1; neighbours 2 Sn at 2.75–3.23 Å
Br ×1; neighbours 2 Sn at 2.73–3.22 Å
Br ×1; neighbours 2 Sn at 2.72–3.22 Å
Br ×1; neighbours 2 Sn at 2.75–3.23 Å
Br ×1; neighbours 2 Sn at 2.78–3.16 Å
Br ×1; neighbours 2 Sn at 2.79–3.17 Å
N ×1; neighbours 3 H at 1.03 Å, 1 C at 1.49 Å
N ×1; neighbours 3 H at 1.02 Å, 1 C at 1.49 Å
N ×1; neighbours 3 H at 1.03 Å, 1 C at 1.49 Å
N ×1; neighbours 3 H at 1.02 Å, 1 C at 1.49 Å
Volume 199.6 Å³ per formula unit, formation energy -6.14 eV per formula unit

---

SnH46C18N2Br4
Space group P2_1/c (No. 14), 142 atoms in the conventional cell
Cell: a = 10.533 Å, b = 10.290 Å, c = 15.244 Å, β = 125.48 °
Sn ×2; neighbours 2 C at 2.13 Å, 4 Br at 2.75 Å
H ×4; neighbours 1 C at 1.09 Å
H ×4; neighbours 1 C at 1.09 Å
H ×4; neighbours 1 C at 1.09 Å
H ×4; neighbours 1 C at 1.09 Å
H ×4; neighbours 1 C at 1.09 Å
H ×4; neighbours 1 C at 1.09 Å
H ×4; neighbours 1 C at 1.09 Å
H ×4; neighbours 1 C at 1.09 Å
H ×4; neighbours 1 C at 1.09 Å
H ×4; neighbours 1 C at 1.09 Å
H ×4; neighbours 1 C at 1.09 Å
H ×4; neighbours 1 C at 1.09 Å
H ×4; neighbours 1 C at 1.09 Å
H ×4; neighbours 1 C at 1.09 Å
H ×4; neighbours 1 C at 1.09 Å
H ×4; neighbours 1 C at 1.09 Å
H ×4; neighbours 1 C at 1.09 Å
H ×4; neighbours 1 C at 1.09 Å
H ×4; neighbours 1 C at 1.09 Å
H ×4; neighbours 1 C at 1.09 Å
H ×4; neighbours 1 C at 1.09 Å
H ×4; neighbours 1 C at 1.09 Å
H ×4; neighbours 1 C at 1.09 Å
C ×4; neighbours 3 H at 1.09 Å, 1 C at 1.51 Å
C ×4; neighbours 2 H at 1.09 Å, 1 N at 1.51 Å, 1 C at 1.51 Å
C ×4; neighbours 3 H at 1.09 Å, 1 Sn at 2.13 Å
C ×4; neighbours 2 H at 1.09 Å, 1 N at 1.51 Å, 1 C at 1.51 Å
C ×4; neighbours 3 H at 1.09 Å, 1 C at 1.52 Å
C ×4; neighbours 2 H at 1.09 Å, 1 N at 1.51 Å, 1 C at 1.52 Å
C ×4; neighbours 3 H at 1.09 Å, 1 C at 1.51 Å
C ×4; neighbours 2 H at 1.09 Å, 1 N at 1.51 Å, 1 C at 1.51 Å
C ×4; neighbours 3 H at 1.09 Å, 1 C at 1.51 Å
Br ×4; neighbours 1 Sn at 2.76 Å
Br ×4; neighbours 1 Sn at 2.75 Å
N ×4; neighbours 4 C at 1.51 Å
Volume 672.7 Å³ per formula unit, formation energy -16.14 eV per formula unit

---

SnH10C3NBr3
Space group P2_1 (No. 4), 36 atoms in the conventional cell
Cell: a = 6.193 Å, b = 12.319 Å, c = 6.397 Å, β = 96.00 °
Sn ×2; neighbours 4 Br at 2.67–3.55 Å
H ×2; neighbours 1 N at 1.03 Å
H ×2; neighbours 1 C at 1.08 Å
H ×2; neighbours 1 C at 1.09 Å
H ×2; neighbours 1 C at 1.09 Å
H ×2; neighbours 1 C at 1.09 Å
H ×2; neighbours 1 C at 1.09 Å
H ×2; neighbours 1 C at 1.09 Å
H ×2; neighbours 1 C at 1.09 Å
H ×2; neighbours 1 C at 1.08 Å
H ×2; neighbours 1 C at 1.09 Å
C ×2; neighbours 3 H at 1.08 Å, 1 N at 1.48 Å
C ×2; neighbours 3 H at 1.09 Å, 1 N at 1.48 Å
C ×2; neighbours 3 H at 1.08 Å, 1 N at 1.48 Å
Br ×2; neighbours 1 Sn at 2.67 Å
Br ×2; neighbours 2 Sn at 2.68–3.55 Å
Br ×2; neighbours 1 Sn at 2.67 Å
N ×2; neighbours 1 H at 1.03 Å, 3 C at 1.48 Å
Volume 242.7 Å³ per formula unit, formation energy -6.74 eV per formula unit

---

SnH14C4N2Br4
Space group P2_1/c (No. 14), 50 atoms in the conventional cell
Cell: a = 6.488 Å, b = 11.848 Å, c = 8.136 Å, β = 95.18 °
Sn ×2; neighbours 2 N at 2.24 Å, 4 Br at 2.57–2.59 Å
H ×4; neighbours 1 C at 1.09 Å
H ×4; neighbours 1 C at 1.09 Å
H ×4; neighbours 1 C at 1.09 Å
H ×4; neighbours 1 C at 1.09 Å
H ×4; neighbours 1 N at 1.02 Å
H ×4; neighbours 1 C at 1.09 Å
H ×4; neighbours 1 C at 1.09 Å
C ×4; neighbours 3 H at 1.09 Å, 1 N at 1.48 Å
C ×4; neighbours 3 H at 1.09 Å, 1 N at 1.48 Å
Br ×4; neighbours 1 Sn at 2.57 Å
Br ×4; neighbours 1 Sn at 2.59 Å
N ×4; neighbours 1 H at 1.02 Å, 2 C at 1.48 Å, 1 Sn at 2.24 Å
Volume 311.4 Å³ per formula unit, formation energy -8.63 eV per formula unit

---

SnH8C2NBr3
Space group Pbca (No. 61), 120 atoms in the conventional cell
Cell: a = 12.012 Å, b = 12.014 Å, c = 12.100 Å
Sn ×8; neighbours 6 Br at 2.66–3.53 Å
H ×8; neighbours 1 N at 1.03 Å
H ×8; neighbours 1 N at 1.02 Å
H ×8; neighbours 1 C at 1.09 Å
H ×8; neighbours 1 C at 1.09 Å
H ×8; neighbours 1 C at 1.09 Å
H ×8; neighbours 1 C at 1.09 Å
H ×8; neighbours 1 C at 1.08 Å
H ×8; neighbours 1 C at 1.09 Å
C ×8; neighbours 3 H at 1.09 Å, 1 N at 1.48 Å
C ×8; neighbours 3 H at 1.08 Å, 1 N at 1.48 Å
Br ×8; neighbours 2 Sn at 2.69–3.42 Å
Br ×8; neighbours 2 Sn at 2.66–3.53 Å
Br ×8; neighbours 2 Sn at 2.72–3.34 Å
N ×8; neighbours 2 H at 1.02 Å, 2 C at 1.48 Å
Volume 218.3 Å³ per formula unit, formation energy -6.48 eV per formula unit

---

SnH5CN2Br3
Space group Cm (No. 8), 24 atoms in the conventional cell
Cell: a = 7.586 Å, b = 9.242 Å, c = 5.905 Å, β = 92.90 °
Sn ×2; neighbours 6 Br at 2.70–3.30 Å
H ×4; neighbours 1 N at 1.01 Å
H ×4; neighbours 1 N at 1.01 Å
H ×2; neighbours 1 C at 1.08 Å
C ×2; neighbours 1 H at 1.08 Å, 2 N at 1.30 Å
Br ×2; neighbours 2 Sn at 2.71–3.20 Å
Br ×4; neighbours 2 Sn at 2.70–3.30 Å
N ×4; neighbours 2 H at 1.01 Å, 1 C at 1.30 Å
Volume 206.7 Å³ per formula unit, formation energy -5.64 eV per formula unit